# Relaxed crystal structures (calculated, ±3 kJ/mol per atom)

### RbSb3Se5
Space group Pnma (No. 62), 36 atoms in the conventional cell
Cell: a = 22.095 Å, b = 4.021 Å, c = 12.207 Å
Rb ×4 at 0.5901 0.2500 0.6737; neighbours 7 Se at 3.42–3.66 Å
Sb ×4 at 0.6973 0.2500 0.9683; neighbours 5 Se at 2.65–3.06 Å
Sb ×4 at 0.8396 0.7500 0.8324; neighbours 6 Se at 2.73–3.01 Å
Sb ×4 at 0.5606 0.7500 0.1195; neighbours 5 Se at 2.64–2.88 Å
Se ×4 at 0.7036 0.7500 0.8165; neighbours 3 Sb at 2.74–3.01 Å, 2 Rb at 3.66 Å
Se ×4 at 0.6785 0.7500 0.1545; neighbours 5 Sb at 2.64–3.06 Å
Se ×4 at 0.8405 0.2500 0.9848; neighbours 2 Sb at 2.74 Å, 2 Rb at 3.42 Å
Se ×4 at 0.9603 0.7500 0.7834; neighbours 3 Sb at 2.73–2.87 Å, 2 Rb at 3.54 Å
Se ×4 at 0.5776 0.2500 0.9539; neighbours 3 Sb at 2.65–2.88 Å, 1 Rb at 3.43 Å
Volume 271.2 Å³ per formula unit, formation energy -415 kJ/mol

---

### Rb3SbSe3
Space group P2_13 (No. 198), 28 atoms in the conventional cell
Cell: a = 10.048 Å
Rb ×4 at 0.3189 0.3189 0.3189; neighbours 6 Se at 3.35–3.52 Å
Rb ×4 at 0.5743 0.5743 0.5743; neighbours 6 Se at 3.61–3.72 Å
Rb ×4 at 0.8129 0.8129 0.8129; neighbours 6 Se at 3.37–3.50 Å
Sb ×4 at 0.0293 0.0293 0.0293; neighbours 3 Se at 2.56 Å
Se ×12 at 0.2136 0.6026 0.4961; neighbours 1 Sb at 2.56 Å, 6 Rb at 3.35–3.72 Å
Volume 253.6 Å³ per formula unit, formation energy -749 kJ/mol
Same arrangement of atoms: K3BiSe3, K3AsS3, K3AsSe3, Na3SbS3

---

# Relaxed crystal structures (±0.7 kcal/mol per atom)

RbSb3Se5
Space group P2_1/c (No. 14), 36 atoms in the conventional cell
Cell: a = 8.730 Å, b = 12.821 Å, c = 12.152 Å, β = 129.24 °
Rb ×4 at 0.6806 0.2510 0.7959
Sb ×4 at 0.8141 0.9620 0.3192
Sb ×4 at 0.8646 0.9412 0.0415
Sb ×4 at 0.2655 0.4039 0.8840
Se ×4 at 0.1799 0.1903 0.5396
Se ×4 at 0.1775 0.9073 0.4040
Se ×4 at 0.9086 0.1289 0.1466
Se ×4 at 0.6323 0.8595 0.0846
Se ×4 at 0.5956 0.5148 0.2809
Volume 263.3 Å³ per formula unit, formation energy -105 kcal/mol

Rb3SbSe4
Space group Pnma (No. 62), 32 atoms in the conventional cell
Cell: a = 9.836 Å, b = 11.362 Å, c = 10.127 Å
Rb ×8 at 0.4386 0.5444 0.3016
Rb ×4 at 0.6359 0.7500 0.9145
Sb ×4 at 0.2798 0.2500 0.5207
Se ×8 at 0.1527 0.4297 0.4636
Se ×4 at 0.4961 0.7500 0.5919
Se ×4 at 0.6828 0.7500 0.2387
Volume 283.0 Å³ per formula unit, formation energy -188 kcal/mol

RbSb2Se4
Space group P-1 (No. 2), 14 atoms in the conventional cell
Cell: a = 6.389 Å, b = 7.016 Å, c = 9.533 Å, α = 80.61 °, β = 85.28 °, γ = 74.27 °
Rb ×2 at 0.1741 0.1852 0.5608
Sb ×2 at 0.8372 0.8164 0.9567
Sb ×2 at 0.4458 0.5959 0.1666
Se ×2 at 0.2207 0.8527 0.8823
Se ×2 at 0.3243 0.9298 0.2717
Se ×2 at 0.3891 0.5974 0.5838
Se ×2 at 0.0894 0.4854 0.2145
Volume 202.7 Å³ per formula unit, formation energy -92 kcal/mol